# Relaxed crystal structure (computed, ±5 kJ/mol per atom)

LaNi4Pt
Space group Cmmm (No. 65), 12 atoms in the conventional cell
Cell: a = 4.944 Å, b = 9.039 Å, c = 4.007 Å
La ×2 at 0.0000 0.5000 0.5000
Ni ×4 at 0.5000 0.3207 0.5000
Ni ×4 at 0.2500 0.2500 0.0000
Pt ×2 at 0.0000 0.0000 0.0000
Volume 89.5 Å³ per formula unit, formation energy -255 kJ/mol